Relaxed crystal structures (calculated, from a machine-learned potential, ±0.05 eV/atom)

### Na2Ni4Mo4H5O20
Space group P1 (No. 1), 35 atoms in the conventional cell
Cell: a = 5.749 Å, b = 7.676 Å, c = 9.266 Å, α = 75.91 °, β = 79.37 °, γ = 86.81 °
Na ×1 at 0.7172 0.7067 0.2786
Na ×1 at 0.2471 0.2711 0.7497
Ni ×1 at 0.0043 0.0111 0.4957
Ni ×1 at 0.2428 0.7544 0.7708
Ni ×1 at 0.7903 0.2722 0.2092
Ni ×1 at 0.5161 0.5496 0.0101
Mo ×1 at 0.8204 0.6337 0.6564
Mo ×1 at 0.2775 0.9866 0.1445
Mo ×1 at 0.2076 0.3894 0.3458
Mo ×1 at 0.6885 0.9590 0.8620
H ×1 at 0.8326 0.2365 0.9216
H ×1 at 0.2949 0.7542 0.4573
H ×1 at 0.9649 0.4807 0.9802
H ×1 at 0.1178 0.6796 0.0452
H ×1 at 0.7132 0.2608 0.5581
O ×1 at 0.3226 0.8797 0.4612
O ×1 at 0.1722 0.2247 0.5171
O ×1 at 0.3069 0.5766 0.3882
O ×1 at 0.8163 0.4131 0.0000
O ×1 at 0.9584 0.8808 0.7225
O ×1 at 0.5306 0.0642 0.6861
O ×1 at 0.5621 0.8005 0.0478
O ×1 at 0.4686 0.9388 0.3110
O ×1 at 0.0628 0.1287 0.2631
O ×1 at 0.6982 0.4441 0.6327
O ×1 at 0.8967 0.1304 0.8840
O ×1 at 0.4563 0.3498 0.2038
O ×1 at 0.9217 0.4486 0.2961
O ×1 at 0.8459 0.7861 0.4793
O ×1 at 0.1103 0.5650 0.6949
O ×1 at 0.5740 0.7068 0.7936
O ×1 at 0.6875 0.1419 0.5401
O ×1 at 0.0678 0.8347 0.1462
O ×1 at 0.4170 0.1349 0.9698
O ×1 at 0.1886 0.6050 0.9772
Volume 389.8 Å³ per formula unit, formation energy -1.393 eV/atom

---

### NaNi2Mo2H3O10
Space group Cm (No. 8), 36 atoms in the conventional cell
Cell: a = 9.302 Å, b = 6.228 Å, c = 7.556 Å, β = 115.89 °
Na ×2 at 0.9996 0.5000 0.4993
Ni ×4 at 0.7523 0.7453 0.9962
Mo ×2 at 0.4223 0.5000 0.7175
Mo ×2 at 0.5767 0.5000 0.2789
H ×2 at 0.0283 0.5000 0.0178
H ×2 at 0.8172 0.5000 0.7770
H ×2 at 0.1868 0.5000 0.2288
O ×2 at 0.1525 0.5000 0.0862
O ×2 at 0.8508 0.5000 0.9181
O ×2 at 0.6651 0.5000 0.1060
O ×2 at 0.3312 0.5000 0.8881
O ×2 at 0.7345 0.5000 0.5101
O ×2 at 0.2662 0.5000 0.4835
O ×4 at 0.9584 0.7692 0.2547
O ×4 at 0.0406 0.2305 0.7433
Volume 196.9 Å³ per formula unit, formation energy -1.691 eV/atom

---

### Na4NiMo6H38O40
Space group P-1 (No. 2), 89 atoms in the conventional cell
Cell: a = 7.995 Å, b = 10.452 Å, c = 12.053 Å, α = 68.97 °, β = 71.02 °, γ = 83.56 °
Na ×2 at 0.7802 0.8586 0.4132
Na ×2 at 0.6030 0.8667 0.1811
Ni ×1 at 0.0000 0.5000 0.0000
Mo ×2 at 0.8546 0.2642 0.2786
Mo ×2 at 0.7042 0.2724 0.0527
Mo ×2 at 0.8639 0.5008 0.7687
H ×2 at 0.7941 0.5457 0.2049
H ×2 at 0.0636 0.2355 0.0533
H ×2 at 0.6732 0.5595 0.9791
H ×2 at 0.7494 0.8038 0.6675
H ×2 at 0.5557 0.7854 0.6796
H ×2 at 0.1243 0.7365 0.4824
H ×2 at 0.0514 0.6720 0.4115
H ×2 at 0.9155 0.9476 0.1525
H ×2 at 0.9777 0.7972 0.1726
H ×2 at 0.4241 0.8338 0.4452
H ×2 at 0.4365 0.9902 0.3755
H ×2 at 0.6498 0.5927 0.5708
H ×2 at 0.7868 0.5717 0.4546
H ×2 at 0.6588 0.8036 0.9638
H ×2 at 0.7333 0.9506 0.9138
H ×2 at 0.2670 0.8181 0.1529
H ×2 at 0.2231 0.8549 0.2696
H ×2 at 0.5089 0.5733 0.2656
H ×2 at 0.5865 0.6038 0.3571
O ×2 at 0.8959 0.4897 0.1798
O ×2 at 0.9627 0.2933 0.0767
O ×2 at 0.7680 0.4946 0.9647
O ×2 at 0.6572 0.2930 0.2109
O ×2 at 0.8472 0.3100 0.8767
O ×2 at 0.9099 0.6914 0.7331
O ×2 at 0.7339 0.2896 0.4166
O ×2 at 0.8793 0.0904 0.3178
O ×2 at 0.7236 0.0982 0.0896
O ×2 at 0.4960 0.3086 0.0356
O ×2 at 0.6570 0.5222 0.7502
O ×2 at 0.9976 0.4728 0.6348
O ×2 at 0.6589 0.8437 0.6271
O ×2 at 0.0661 0.7593 0.4187
O ×2 at 0.8857 0.8544 0.2070
O ×2 at 0.5000 0.9048 0.3761
O ×2 at 0.6794 0.6210 0.4810
O ×2 at 0.7366 0.8596 0.9755
O ×2 at 0.3023 0.8813 0.1839
O ×2 at 0.5974 0.6264 0.2696
Volume 889.0 Å³ per formula unit, formation energy -1.455 eV/atom

---

### Na2MoH4O6
Space group Pc (No. 7), 104 atoms in the conventional cell
Cell: a = 7.460 Å, b = 11.056 Å, c = 14.510 Å, β = 96.87 °
Na ×2 at 0.6809 0.6529 0.1485
Na ×2 at 0.8608 0.1741 0.1490
Na ×2 at 0.2022 0.2683 0.5541
Na ×2 at 0.3418 0.2370 0.0683
Na ×2 at 0.3188 0.1543 0.3514
Na ×2 at 0.6591 0.2627 0.9315
Na ×2 at 0.7973 0.7677 0.9462
Na ×2 at 0.1407 0.6757 0.3513
Mo ×2 at 0.9447 0.4559 0.0661
Mo ×2 at 0.0557 0.0432 0.9339
Mo ×2 at 0.4098 0.4564 0.4128
Mo ×2 at 0.5898 0.9556 0.0874
H ×2 at 0.0280 0.7038 0.8310
H ×2 at 0.4419 0.6534 0.2690
H ×2 at 0.8618 0.4757 0.8960
H ×2 at 0.5489 0.2881 0.2603
H ×2 at 0.9709 0.7951 0.1693
H ×2 at 0.4521 0.2119 0.7394
H ×2 at 0.9063 0.4615 0.2408
H ×2 at 0.7311 0.9744 0.2614
H ×2 at 0.2682 0.4751 0.2390
H ×2 at 0.9718 0.1666 0.3047
H ×2 at 0.6020 0.0217 0.4183
H ×2 at 0.5583 0.8471 0.7310
H ×2 at 0.0275 0.6649 0.1957
H ×2 at 0.1408 0.0240 0.1037
H ×2 at 0.0925 0.9637 0.2587
H ×2 at 0.3966 0.4791 0.5817
O ×2 at 0.0792 0.8886 0.9644
O ×2 at 0.6769 0.0290 0.2142
O ×2 at 0.9172 0.4739 0.6970
O ×2 at 0.9208 0.3896 0.5355
O ×2 at 0.9223 0.4089 0.9296
O ×2 at 0.3839 0.9014 0.1144
O ×2 at 0.1623 0.4016 0.0994
O ×2 at 0.4760 0.2230 0.2316
O ×2 at 0.5635 0.0925 0.4497
O ×2 at 0.0784 0.9096 0.5702
O ×2 at 0.4360 0.4085 0.5504
O ×2 at 0.6153 0.5986 0.8860
O ×2 at 0.0823 0.0276 0.3027
O ×2 at 0.9263 0.2500 0.3009
O ×2 at 0.2337 0.3481 0.3927
O ×2 at 0.5247 0.2769 0.7683
O ×2 at 0.0731 0.2514 0.6992
O ×2 at 0.4056 0.6087 0.4494
O ×2 at 0.2305 0.8565 0.4166
O ×2 at 0.5949 0.1077 0.0507
O ×2 at 0.8384 0.0982 0.9007
O ×2 at 0.7707 0.6452 0.5830
O ×2 at 0.3227 0.5297 0.2861
O ×2 at 0.7656 0.8471 0.1075
Volume 148.5 Å³ per formula unit, formation energy -1.618 eV/atom

---

### Na2MoH4O6
Space group Pbca (No. 61), 104 atoms in the conventional cell
Cell: a = 8.422 Å, b = 10.477 Å, c = 13.699 Å
Na ×8 at 0.7599 0.4505 0.6482
Na ×8 at 0.1559 0.9954 0.0863
Mo ×8 at 0.9858 0.1980 0.5229
H ×8 at 0.0589 0.3916 0.2320
H ×8 at 0.5569 0.1737 0.6668
H ×8 at 0.8782 0.1468 0.3280
H ×8 at 0.2209 0.2806 0.6768
O ×8 at 0.0566 0.6386 0.4587
O ×8 at 0.5374 0.0921 0.6991
O ×8 at 0.0518 0.1766 0.4009
O ×8 at 0.3706 0.6483 0.6104
O ×8 at 0.2282 0.8585 0.7000
O ×8 at 0.3124 0.1079 0.9627
Volume 151.1 Å³ per formula unit, formation energy -1.699 eV/atom

---

### Na2MoH2O4
Space group P2_1 (No. 4), 72 atoms in the conventional cell
Cell: a = 10.076 Å, b = 8.177 Å, c = 11.920 Å, β = 107.33 °
Na ×2 at 0.7928 0.1759 0.6146
Na ×2 at 0.7733 0.7635 0.3726
Na ×2 at 0.7705 0.2780 0.0546
Na ×2 at 0.7001 0.6501 0.9314
Na ×2 at 0.0661 0.2776 0.8237
Na ×2 at 0.4221 0.6368 0.2235
Na ×2 at 0.2577 0.2432 0.3316
Na ×2 at 0.3096 0.7422 0.6536
Mo ×2 at 0.9188 0.9993 0.9283
Mo ×2 at 0.5883 0.9374 0.0838
Mo ×2 at 0.5020 0.4465 0.5359
Mo ×2 at 0.9725 0.5039 0.5338
H ×2 at 0.3184 0.9812 0.7774
H ×2 at 0.1516 0.0198 0.1946
H ×2 at 0.0920 0.4635 0.2896
H ×2 at 0.0924 0.6835 0.7746
H ×2 at 0.7864 0.4690 0.7751
H ×2 at 0.6161 0.4429 0.1840
H ×2 at 0.9054 0.2614 0.2572
H ×2 at 0.9631 0.9617 0.6804
O ×2 at 0.0995 0.5167 0.9303
O ×2 at 0.4002 0.4407 0.0610
O ×2 at 0.4775 0.1232 0.3750
O ×2 at 0.1247 0.9563 0.6111
O ×2 at 0.8291 0.1639 0.8404
O ×2 at 0.7005 0.7826 0.1638
O ×2 at 0.6644 0.3920 0.5204
O ×2 at 0.8905 0.6773 0.5690
O ×2 at 0.0977 0.0186 0.9374
O ×2 at 0.4147 0.8926 0.0819
O ×2 at 0.3789 0.4837 0.3959
O ×2 at 0.1479 0.5494 0.5422
O ×2 at 0.9841 0.3371 0.6330
O ×2 at 0.5556 0.7880 0.3887
O ×2 at 0.6301 0.1314 0.1483
O ×2 at 0.8520 0.8090 0.8680
Volume 117.2 Å³ per formula unit, formation energy -1.647 eV/atom

---

### Na3Mo9H10PO34
Space group P1 (No. 1), 114 atoms in the conventional cell
Cell: a = 9.948 Å, b = 14.162 Å, c = 14.168 Å, α = 119.94 °, β = 90.06 °, γ = 90.06 °
Na: neighbours 5 to 6 O at 2.29–3.01 Å
Mo: neighbours 6 O at 1.67–2.47 Å
P: neighbours 4 O at 1.54–1.59 Å
H: neighbours 0 to 1 O at 0.97 Å
O: neighbours 1 to 3 Mo at 1.67–2.47 Å, 0 to 1 Na at 2.29–3.01 Å, 0 to 1 H at 0.97 Å, 0 to 1 P at 1.54–1.59 Å
Volume 864.8 Å³ per formula unit, formation energy -1.535 eV/atom

---

### RbNa3Mo2H18O17
Space group P6_3/m (No. 176), 82 atoms in the conventional cell
Cell: a = 9.572 Å, c = 12.110 Å
Rb ×2 at 0.0000 0.0000 0.7500
Na ×6 at 0.7106 0.5423 0.2500
Mo ×4 at 0.6667 0.3333 0.5237
H ×12 at 0.0488 0.6250 0.3137
H ×12 at 0.6757 0.9192 0.5451
H ×12 at 0.7595 0.0832 0.6025
O ×4 at 0.6667 0.3333 0.3788
O ×12 at 0.7145 0.5273 0.5712
O ×6 at 0.9776 0.5812 0.2500
O ×12 at 0.7315 0.9712 0.6130
Volume 480.5 Å³ per formula unit, formation energy -1.491 eV/atom